# Crystal structures of MgSc2Ti2O7 (computed, ±8 kJ/mol)

A) C2, 147.8 Å³ per formula unit, relative energy 3.0 kJ/mol; a = 6.061 Å, b = 9.374 Å, c = 5.323 Å, β = 102.2 °
   Mg: 5 O at 1.94–2.14 Å
   Sc: 6 O at 2.06–2.32 Å
   Ti: 5 O at 1.90–2.09 Å, 1 Ti at 2.71 Å
   O: 1 to 2 Ti at 1.90–2.09 Å, 0 to 1 Mg at 1.94–2.14 Å, 0 to 2 Sc at 2.06–2.32 Å
B) Cm, 155.9 Å³ per formula unit, relative energy 0.0 kJ/mol; a = 6.310 Å, b = 9.074 Å, c = 5.474 Å, β = 95.8 °
   Mg: 6 O at 1.99–2.56 Å
   Sc: 6 O at 2.06–2.22 Å
   Ti: 5 O at 1.78–2.12 Å
   O: 0 to 1 Mg at 1.99–2.56 Å, 1 to 2 Ti at 1.78–2.12 Å, 0 to 2 Sc at 2.06–2.22 Å